# Mixtures of solids and their lowest-energy products at 0 K (calculated)

ZrI4 + GaI3: no products of lower energy found

Rb2Te + Er: no products of lower energy found

Gd2Te3 + In: no products of lower energy found

ScN + Zr: no products of lower energy found

---

# Crystal structures of ZrI2 (±1.9 kJ/mol)

A) P2_1/m, 93.8 Å³ per formula unit, energy above the lowest 0.0 kJ/mol; a = 6.800 Å, b = 3.719 Å, c = 14.900 Å, β = 95.5 °
   Zr: 6 I at 2.89–3.08 Å
   I: 3 Zr at 2.89–3.08 Å

B) P-1, 99.8 Å³ per formula unit, energy above the lowest 23.1 kJ/mol; a = 8.942 Å, b = 8.991 Å, c = 9.015 Å, α = 107.3 °, β = 107.3 °, γ = 107.2 °
   Zr: 5 I at 2.83–3.72 Å
   I: 2 to 3 Zr at 2.83–3.72 Å

C) Pmn2_1, 93.8 Å³ per formula unit, energy above the lowest 0.0 kJ/mol; a = 3.720 Å, b = 6.801 Å, c = 14.831 Å
   Zr: 6 I at 2.89–3.09 Å
   I: 3 Zr at 2.89–3.09 Å

---

# Crystal structures of ZrI3 (±0.6 kcal/mol)

1) P-62m, 148.9 Å³ per formula unit, relative energy 0.1 kcal/mol; a = 7.216 Å, c = 6.602 Å
   Zr (0.000, 0.000, 0.733): 6 I at 2.86–2.93 Å
   I (0.324, 0.000, 0.000): 2 Zr at 2.93 Å
   I (0.335, 0.335, 0.500): 2 Zr at 2.86 Å
2) Pmmn, 149.0 Å³ per formula unit, relative energy 0.0 kcal/mol; a = 6.619 Å, b = 12.484 Å, c = 7.212 Å; origin choice 2
   Zr (0.982, 0.250, 0.253): 6 I at 2.86–2.93 Å
   I (0.750, 0.417, 0.086): 2 Zr at 2.86 Å
   I (0.750, 0.250, 0.588): 2 Zr at 2.86 Å
   I (0.750, 0.588, 0.585): 2 Zr at 2.93 Å
   I (0.250, 0.250, 0.929): 2 Zr at 2.93 Å